## Relaxed crystal structures (computed, machine-learned potential, ±5 kJ/mol per atom)

### RhNi
Space group R-3m (No. 166), 6 atoms in the conventional cell
Cell: a = 2.621 Å, c = 12.470 Å
Ni ×3 at 0.0000 0.0000 0.0000; neighbours 6 Rh at 2.57 Å, 6 Ni at 2.62 Å
Rh ×3 at 0.3333 0.6667 0.1667; neighbours 6 Ni at 2.57 Å, 6 Rh at 2.62 Å
Volume 24.7 Å³ per formula unit, formation energy 8 kJ/mol

---

### RhNi3
Space group P6_3/mmc (No. 194), 8 atoms in the conventional cell
Cell: a = 5.087 Å, c = 4.121 Å
Ni ×6 at 0.3278 0.1639 0.7500; neighbours 8 Ni at 2.50–2.59 Å, 4 Rh at 2.54 Å
Rh ×2 at 0.6667 0.3333 0.2500; neighbours 12 Ni at 2.54 Å
Volume 46.2 Å³ per formula unit, formation energy 10 kJ/mol

---

### Sc2RhNi
Space group Fm-3m (No. 225), 16 atoms in the conventional cell
Cell: a = 6.368 Å
Sc ×8 at 0.2500 0.7500 0.2500; neighbours 4 Rh at 2.76 Å, 4 Ni at 2.76 Å, 6 Sc at 3.18 Å
Ni ×4 at 0.0000 0.0000 0.0000; neighbours 8 Sc at 2.76 Å, 6 Rh at 3.18 Å
Rh ×4 at 0.5000 0.0000 0.0000; neighbours 8 Sc at 2.76 Å, 6 Ni at 3.18 Å
Volume 64.6 Å³ per formula unit, formation energy -292 kJ/mol

---

### Y2RhNi
Space group Amm2 (No. 38), 8 atoms in the conventional cell
Cell: a = 4.086 Å, b = 3.828 Å, c = 10.489 Å
Y ×2 at 0.5000 0.0000 0.2667; neighbours 4 Ni at 2.88 Å, 3 Rh at 2.96–2.98 Å, 10 Y at 3.60–4.09 Å
Y ×2 at 0.0000 0.5000 0.4829; neighbours 4 Rh at 2.88 Å, 3 Ni at 2.95–2.99 Å, 10 Y at 3.60–4.09 Å
Ni ×2 at 0.0000 0.5000 0.2014; neighbours 2 Rh at 2.60 Å, 7 Y at 2.88–2.99 Å
Rh ×2 at 0.5000 0.0000 0.5487; neighbours 2 Ni at 2.60 Å, 7 Y at 2.88–2.98 Å
Volume 82.0 Å³ per formula unit, formation energy -238 kJ/mol

---

### RhNiZn2
Space group Fm-3m (No. 225), 16 atoms in the conventional cell
Cell: a = 5.866 Å
Zn ×8 at 0.7500 0.7500 0.2500; neighbours 4 Rh at 2.54 Å, 4 Ni at 2.54 Å, 6 Zn at 2.93 Å
Ni ×4 at 0.5000 0.5000 0.5000; neighbours 8 Zn at 2.54 Å, 6 Rh at 2.93 Å
Rh ×4 at 0.0000 0.5000 0.5000; neighbours 8 Zn at 2.54 Å, 6 Ni at 2.93 Å
Volume 50.5 Å³ per formula unit, formation energy -150 kJ/mol

---

### RuNi
Space group P-6m2 (No. 187), 2 atoms in the conventional cell
Cell: a = 2.623 Å, c = 4.111 Å
Ni ×1 at 0.3333 0.6667 0.0000; neighbours 6 Ru at 2.55 Å, 6 Ni at 2.62 Å
Ru ×1 at 0.0000 0.0000 0.5000; neighbours 6 Ni at 2.55 Å, 6 Ru at 2.62 Å
Volume 24.5 Å³ per formula unit, formation energy 33 kJ/mol

---

### RuNi4
Space group R-3m (No. 166), 15 atoms in the conventional cell
Cell: a = 2.545 Å, c = 30.485 Å
Ni ×6 at 0.0000 0.0000 0.5981; neighbours 9 Ni at 2.48–2.55 Å, 3 Ru at 2.56 Å
Ni ×6 at 0.6667 0.3333 0.5325; neighbours 12 Ni at 2.47–2.55 Å
Ru ×3 at 0.6667 0.3333 0.3333; neighbours 6 Ru at 2.55 Å, 6 Ni at 2.56 Å
Volume 57.0 Å³ per formula unit, formation energy 47 kJ/mol

---

### NiRuS4
Space group P2_1/c (No. 14), 12 atoms in the conventional cell
Cell: a = 5.635 Å, b = 5.631 Å, c = 5.633 Å, β = 90.07 °
Ni ×2 at 0.0000 0.5000 0.0000; neighbours 6 S at 2.38–2.40 Å
Ru ×2 at 0.5000 0.5000 0.5000; neighbours 6 S at 2.35 Å
S ×4 at 0.6041 0.8887 0.6120; neighbours 1 S at 2.13 Å, 2 Ru at 2.35 Å, 1 Ni at 2.40 Å
S ×4 at 0.8896 0.1055 0.1047; neighbours 1 S at 2.09 Å, 1 Ru at 2.35 Å, 2 Ni at 2.38 Å
Volume 89.4 Å³ per formula unit, formation energy -312 kJ/mol